Crystal structures (calculated, ±0.7 kcal/mol per atom)

AlBiBr6
Space group P-1 (No. 2), 16 atoms in the conventional cell
Cell: a = 7.589 Å, b = 7.665 Å, c = 9.606 Å, α = 103.95 °, β = 102.27 °, γ = 100.23 °
Al ×2; neighbours 4 Br at 2.28–2.33 Å
Bi ×2; neighbours 7 Br at 2.57–3.49 Å
Br ×2; neighbours 1 Bi at 2.57 Å
Br ×2; neighbours 1 Al at 2.28 Å, 1 Bi at 3.49 Å
Br ×2; neighbours 1 Al at 2.28 Å, 1 Bi at 3.34 Å
Br ×2; neighbours 1 Al at 2.33 Å, 1 Bi at 3.05 Å
Br ×2; neighbours 1 Al at 2.32 Å, 1 Bi at 3.10 Å
Br ×2; neighbours 2 Bi at 2.79–2.84 Å
Volume 257.1 Å³ per formula unit, formation energy -184 kcal/mol

---

Al2Bi7RuBr2Cl8
Space group P2_1/c (No. 14), 80 atoms in the conventional cell
Cell: a = 11.519 Å, b = 14.249 Å, c = 17.545 Å, β = 123.11 °
Al ×4; neighbours 4 Cl at 2.12–2.15 Å
Al ×4; neighbours 4 Cl at 2.12–2.15 Å
Bi ×4; neighbours 2 Br at 2.91–3.00 Å
Bi ×4; neighbours 2 Br at 2.91–2.96 Å
Bi ×4; neighbours 1 Ru at 2.84 Å
Bi ×4; neighbours 1 Cl at 3.31 Å, 2 Br at 3.47–3.59 Å
Bi ×4; neighbours 1 Ru at 2.87 Å
Bi ×4; neighbours 1 Cl at 3.36 Å
Bi ×4; neighbours 1 Cl at 3.25 Å, 1 Br at 3.41 Å
Ru ×4; neighbours 1 Ru at 2.82 Å, 2 Bi at 2.84–2.87 Å
Br ×4; neighbours 4 Bi at 2.96–3.59 Å
Br ×4; neighbours 3 Bi at 2.91–3.47 Å
Cl ×4; neighbours 1 Al at 2.15 Å, 1 Bi at 3.36 Å
Cl ×4; neighbours 1 Al at 2.14 Å
Cl ×4; neighbours 1 Al at 2.14 Å
Cl ×4; neighbours 1 Al at 2.12 Å
Cl ×4; neighbours 1 Al at 2.12 Å
Cl ×4; neighbours 1 Al at 2.15 Å, 1 Bi at 3.31 Å
Cl ×4; neighbours 1 Al at 2.13 Å
Cl ×4; neighbours 1 Al at 2.15 Å, 1 Bi at 3.25 Å
Volume 603.1 Å³ per formula unit, formation energy -450 kcal/mol

---

AlBi2Se2BrCl4
Space group P-1 (No. 2), 20 atoms in the conventional cell
Cell: a = 6.764 Å, b = 8.175 Å, c = 11.330 Å, α = 69.06 °, β = 73.44 °, γ = 72.43 °
Al ×2; neighbours 4 Cl at 2.13–2.15 Å
Bi ×2; neighbours 3 Se at 2.76–2.79 Å, 1 Cl at 3.15 Å, 2 Br at 3.20–3.22 Å
Bi ×2; neighbours 3 Se at 2.78 Å, 1 Cl at 3.12 Å, 2 Br at 3.16 Å
Se ×2; neighbours 3 Bi at 2.76–2.78 Å
Se ×2; neighbours 3 Bi at 2.79 Å
Br ×1; neighbours 4 Bi at 3.17–3.22 Å
Br ×1; neighbours 4 Bi at 3.16–3.20 Å
Cl ×2; neighbours 1 Al at 2.14 Å
Cl ×2; neighbours 1 Al at 2.13 Å
Cl ×2; neighbours 1 Al at 2.15 Å, 1 Bi at 3.15 Å
Cl ×2; neighbours 1 Al at 2.15 Å, 1 Bi at 3.12 Å
Volume 273.4 Å³ per formula unit, formation energy -252 kcal/mol

---

CaEuAlBiO6
Space group F-43m (No. 216), 40 atoms in the conventional cell
Cell: a = 7.852 Å
Ca ×4; neighbours 12 O at 2.78 Å
Eu ×4; neighbours 12 O at 2.78 Å
Al ×4; neighbours 6 O at 1.89 Å
Bi ×4; neighbours 6 O at 2.04 Å
O ×24; neighbours 1 Al at 1.89 Å, 1 Bi at 2.04 Å, 2 Eu at 2.78 Å, 2 Ca at 2.78 Å
Volume 121.0 Å³ per formula unit, formation energy -573 kcal/mol

---

CaEuAlBiO6
Space group P1 (No. 1), 40 atoms in the conventional cell
Cell: a = 7.827 Å, b = 7.967 Å, c = 8.008 Å, α = 89.34 °, β = 89.62 °, γ = 89.66 °
Ca ×1; neighbours 10 O at 2.40–3.14 Å
Ca ×1; neighbours 9 O at 2.40–3.08 Å
Ca ×1; neighbours 7 O at 2.29–3.15 Å
Ca ×1; neighbours 8 O at 2.32–2.87 Å
Eu ×1; neighbours 7 O at 2.24–2.84 Å
Eu ×1; neighbours 9 O at 2.31–3.21 Å
Eu ×1; neighbours 7 O at 2.23–2.71 Å
Eu ×1; neighbours 7 O at 2.27–2.80 Å
Al ×1; neighbours 6 O at 1.82–2.23 Å
Al ×1; neighbours 6 O at 1.81–2.10 Å
Al ×1; neighbours 6 O at 1.87–2.07 Å
Al ×1; neighbours 6 O at 1.86–2.12 Å
Bi ×1; neighbours 6 O at 2.22–2.38 Å
Bi ×1; neighbours 6 O at 2.14–2.51 Å
Bi ×1; neighbours 6 O at 2.02–2.14 Å
Bi ×1; neighbours 6 O at 2.04–2.13 Å
O ×1; neighbours 1 Al at 1.87 Å, 1 Bi at 2.38 Å, 2 Ca at 2.42 Å, 2 Eu at 2.80–2.84 Å
O ×1; neighbours 1 Al at 1.87 Å, 1 Bi at 2.14 Å, 2 Ca at 2.32–2.42 Å
O ×1; neighbours 1 Al at 2.07 Å, 1 Bi at 2.10 Å, 1 Eu at 2.31 Å, 2 Ca at 2.39–3.14 Å
O ×1; neighbours 1 Al at 1.90 Å, 1 Bi at 2.12 Å, 1 Eu at 2.37 Å, 1 Ca at 2.63 Å
O ×1; neighbours 1 Al at 1.92 Å, 1 Eu at 2.23 Å, 1 Bi at 2.28 Å, 2 Ca at 2.56–2.63 Å
O ×1; neighbours 1 Al at 2.10 Å, 1 Bi at 2.10 Å, 2 Ca at 2.40–2.87 Å, 1 Eu at 2.52 Å
O ×1; neighbours 1 Al at 1.86 Å, 1 Bi at 2.28 Å, 1 Eu at 2.28 Å, 2 Ca at 2.48–3.08 Å
O ×1; neighbours 1 Al at 1.93 Å, 1 Bi at 2.12 Å, 1 Eu at 2.52 Å, 1 Ca at 2.65 Å
O ×1; neighbours 1 Al at 1.81 Å, 1 Eu at 2.27 Å, 1 Bi at 2.38 Å, 1 Ca at 2.48 Å
O ×1; neighbours 1 Bi at 2.09 Å, 1 Al at 2.12 Å, 2 Eu at 2.32–2.49 Å, 1 Ca at 2.87 Å
O ×1; neighbours 1 Bi at 2.04 Å, 1 Al at 2.07 Å, 2 Eu at 2.31–3.20 Å, 1 Ca at 3.02 Å
O ×1; neighbours 1 Al at 1.83 Å, 2 Eu at 2.33 Å, 1 Bi at 2.50 Å
O ×1; neighbours 1 Al at 1.86 Å, 1 Bi at 2.22 Å, 1 Eu at 2.33 Å, 1 Ca at 2.42 Å
O ×1; neighbours 1 Al at 1.88 Å, 2 Eu at 2.31–2.71 Å, 2 Ca at 2.51–3.15 Å, 1 Bi at 2.51 Å
O ×1; neighbours 1 Al at 1.96 Å, 1 Bi at 2.14 Å, 2 Eu at 2.41–2.59 Å
O ×1; neighbours 1 Bi at 2.13 Å, 1 Al at 2.14 Å, 2 Eu at 2.32–2.39 Å, 1 Ca at 3.08 Å
O ×1; neighbours 1 Al at 1.88 Å, 2 Eu at 2.28–2.38 Å, 1 Bi at 2.37 Å, 1 Ca at 3.02 Å
O ×1; neighbours 1 Al at 1.98 Å, 1 Bi at 2.11 Å, 1 Eu at 2.54 Å, 1 Ca at 2.56 Å
O ×1; neighbours 1 Al at 1.98 Å, 3 Eu at 2.24–3.21 Å, 1 Bi at 2.37 Å, 1 Ca at 2.82 Å
O ×1; neighbours 1 Bi at 2.09 Å, 1 Al at 2.23 Å, 1 Ca at 2.40 Å, 2 Eu at 2.53–2.81 Å
O ×1; neighbours 1 Al at 1.82 Å, 1 Bi at 2.23 Å, 2 Ca at 2.31–2.43 Å
O ×1; neighbours 1 Al at 1.94 Å, 1 Bi at 2.02 Å, 2 Ca at 2.30–2.83 Å
O ×1; neighbours 1 Al at 2.00 Å, 1 Bi at 2.07 Å, 3 Ca at 2.29–2.74 Å
O ×1; neighbours 1 Al at 1.82 Å, 1 Bi at 2.21 Å, 2 Ca at 2.31–2.44 Å
Volume 124.8 Å³ per formula unit, formation energy -602 kcal/mol

---

Ca2AlBiO5
Space group Cc (No. 9), 36 atoms in the conventional cell
Cell: a = 16.101 Å, b = 5.955 Å, c = 5.511 Å, β = 106.78 °
Ca ×4; neighbours 7 O at 2.24–2.98 Å
Ca ×4; neighbours 5 O at 2.26–3.04 Å
Al ×4; neighbours 4 O at 1.74–1.85 Å
Bi ×4; neighbours 6 O at 2.13–2.89 Å
O ×4; neighbours 2 Al at 1.83–1.85 Å, 3 Ca at 2.42–3.04 Å
O ×4; neighbours 1 Al at 1.78 Å, 1 Bi at 2.25 Å, 3 Ca at 2.34–2.98 Å
O ×4; neighbours 1 Al at 1.74 Å, 2 Ca at 2.26–2.30 Å, 1 Bi at 2.89 Å
O ×4; neighbours 2 Bi at 2.25–2.39 Å, 2 Ca at 2.27 Å
O ×4; neighbours 2 Bi at 2.13–2.27 Å, 2 Ca at 2.24–2.32 Å
Volume 126.5 Å³ per formula unit, formation energy -543 kcal/mol

---

SrCaAlBiO6
Space group F-43m (No. 216), 40 atoms in the conventional cell
Cell: a = 7.841 Å
Sr ×4; neighbours 12 O at 2.77 Å
Ca ×4; neighbours 12 O at 2.77 Å
Al ×4; neighbours 6 O at 1.89 Å
Bi ×4; neighbours 6 O at 2.03 Å
O ×24; neighbours 1 Al at 1.89 Å, 1 Bi at 2.03 Å, 2 Ca at 2.77 Å, 2 Sr at 2.77 Å
Volume 120.5 Å³ per formula unit, formation energy -575 kcal/mol

---

Al3Bi5Cl12
Space group R-3c (No. 167), 120 atoms in the conventional cell
Cell: a = 11.725 Å, c = 29.833 Å
Al ×18; neighbours 4 Cl at 2.14 Å
Bi ×18; neighbours 2 Cl at 3.37 Å
Bi ×12; neighbours 3 Cl at 3.33 Å
Cl ×36; neighbours 1 Al at 2.14 Å, 2 Bi at 3.33–3.37 Å
Cl ×36; neighbours 1 Al at 2.14 Å
Volume 591.9 Å³ per formula unit, formation energy -611 kcal/mol

---

Crystal structures (±3 kJ/mol per atom)

AlBi4Cl4
Space group P6_3 (No. 173), 108 atoms in the conventional cell
Cell: a = 17.583 Å, c = 12.797 Å
Al ×2 at 0.0000 0.0000 0.6363
Al ×6 at 0.6916 0.6382 0.9127
Al ×2 at 0.3333 0.6667 0.7205
Al ×2 at 0.3333 0.6667 0.1853
Bi ×6 at 0.3139 0.2584 0.0572
Bi ×6 at 0.4321 0.4675 0.7755
Bi ×6 at 0.2282 0.3746 0.7672
Bi ×6 at 0.2208 0.3674 0.0070
Bi ×6 at 0.3254 0.2691 0.7192
Bi ×6 at 0.4652 0.3317 0.8952
Bi ×6 at 0.4231 0.4597 0.0201
Bi ×6 at 0.1741 0.1975 0.8806
Cl ×6 at 0.4455 0.6607 0.6641
Cl ×6 at 0.5786 0.6545 0.9029
Cl ×6 at 0.4448 0.6591 0.1310
Cl ×6 at 0.6715 0.5400 0.0245
Cl ×6 at 0.2928 0.4107 0.2665
Cl ×2 at 0.3333 0.6667 0.3528
Cl ×2 at 0.0000 0.0000 0.4686
Cl ×6 at 0.1236 0.0201 0.6916
Cl ×2 at 0.3333 0.6667 0.8858
Cl ×6 at 0.7995 0.7629 0.9555
Volume 285.5 Å³ per formula unit, formation energy -841 kJ/mol
Same arrangement of atoms: GaBi4Cl4

Cu2Al2Bi2S3Cl8
Space group P6_3/m (No. 176), 34 atoms in the conventional cell
Cell: a = 6.560 Å, c = 22.498 Å
Al ×4 at 0.3333 0.6667 0.0778
Cu ×2 at 0.3333 0.6667 0.2500
Cu ×2 at 0.0000 0.0000 0.2500
Bi ×4 at 0.6667 0.3333 0.1732
S ×6 at 0.9732 0.6403 0.2500
Cl ×4 at 0.3333 0.6667 0.9846
Cl ×12 at 0.6710 0.7646 0.1153
Volume 419.3 Å³ per formula unit, formation energy -1914 kJ/mol

AlBiTeCl4
Space group I-4 (No. 82), 56 atoms in the conventional cell
Cell: a = 12.151 Å, c = 11.414 Å
Al ×8 at 0.5705 0.7989 0.5414
Bi ×8 at 0.5584 0.6647 0.8763
Te ×8 at 0.5561 0.6584 0.1392
Cl ×8 at 0.8522 0.6142 0.1833
Cl ×8 at 0.2970 0.8187 0.1049
Cl ×8 at 0.3643 0.5465 0.3894
Cl ×8 at 0.9189 0.3675 0.9871
Volume 210.7 Å³ per formula unit, formation energy -878 kJ/mol
Same arrangement of atoms: AlBiSeCl4